## Crystal structures (calculated, ±0.03 eV/atom)

LiCoCr2O6
Space group P1 (No. 1), 10 atoms in the conventional cell
Cell: a = 2.853 Å, b = 5.781 Å, c = 6.286 Å, α = 76.21 °, β = 77.00 °, γ = 89.32 °
Li ×1 at 0.6570 0.8100 0.6807; neighbours 6 O at 1.98–2.22 Å
Cr ×1 at 0.9788 0.0173 0.0223; neighbours 6 O at 1.83–2.01 Å
Cr ×1 at 0.6844 0.3254 0.6490; neighbours 6 O at 1.82–1.97 Å
Co ×1 at 0.3364 0.6642 0.3225; neighbours 6 O at 1.88–1.92 Å
O ×1 at 0.4882 0.7944 0.0079; neighbours 1 Co at 1.89 Å, 2 Cr at 1.93 Å, 1 Li at 1.98 Å
O ×1 at 0.8285 0.4478 0.3460; neighbours 1 Cr at 1.82 Å, 2 Co at 1.88 Å
O ×1 at 0.8264 0.8847 0.3270; neighbours 1 Cr at 1.84 Å, 2 Co at 1.91 Å, 1 Li at 2.10 Å
O ×1 at 0.1687 0.0946 0.6842; neighbours 3 Cr at 1.92–2.01 Å, 2 Li at 2.14–2.22 Å
O ×1 at 0.1815 0.5583 0.6414; neighbours 1 Co at 1.90 Å, 2 Cr at 1.95 Å, 2 Li at 2.09 Å
O ×1 at 0.5195 0.2365 0.9802; neighbours 3 Cr at 1.83–1.97 Å
Volume 98.0 Å³ per formula unit, formation energy -1.814 eV/atom

Ba2MgLuSbO6
Space group P1 (No. 1), 11 atoms in the conventional cell
Cell: a = 5.875 Å, b = 5.948 Å, c = 6.821 Å, α = 66.41 °, β = 66.27 °, γ = 61.77 °
Ba ×1 at 0.2902 0.3479 0.1178; neighbours 7 O at 2.50–3.30 Å
Ba ×1 at 0.6743 0.7908 0.7450; neighbours 8 O at 2.72–3.20 Å
Lu ×1 at 0.4800 0.5061 0.5017; neighbours 6 O at 2.11–2.43 Å
Mg ×1 at 0.0351 0.1104 0.6392; neighbours 4 O at 1.92–2.09 Å
Sb ×1 at 0.9651 0.9791 0.1645; neighbours 3 O at 1.93–1.97 Å
O ×1 at 0.3203 0.2344 0.5411; neighbours 1 Mg at 1.92 Å, 1 Lu at 2.11 Å, 2 Ba at 2.72–2.75 Å
O ×1 at 0.8965 0.1563 0.3815; neighbours 1 Sb at 1.96 Å, 1 Mg at 2.09 Å, 1 Lu at 2.43 Å, 2 Ba at 2.72–2.89 Å
O ×1 at 0.3373 0.7501 0.1757; neighbours 1 Sb at 1.97 Å, 1 Lu at 2.35 Å, 3 Ba at 2.73–3.30 Å
O ×1 at 0.7919 0.7271 0.3372; neighbours 1 Sb at 1.93 Å, 1 Lu at 2.41 Å, 2 Ba at 2.72–2.97 Å
O ×1 at 0.1678 0.7261 0.7383; neighbours 1 Mg at 1.95 Å, 1 Lu at 2.17 Å, 3 Ba at 2.72–3.20 Å
O ×1 at 0.6664 0.2968 0.7725; neighbours 1 Mg at 1.92 Å, 1 Lu at 2.16 Å, 3 Ba at 2.50–3.07 Å
Volume 185.6 Å³ per formula unit, formation energy -2.821 eV/atom

## Crystal structures (±0.05 eV per atom)

### LaP5
Space group P2_1/m (No. 11), 24 atoms in the conventional cell
Cell: a = 5.553 Å, b = 9.666 Å, c = 9.699 Å, β = 105.24 °
La ×2 at 0.3511 0.7500 0.5040; neighbours 9 P at 3.01–3.49 Å, 4 La at 4.57–5.15 Å
La ×2 at 0.4012 0.7500 0.0414; neighbours 12 P at 2.98–3.80 Å, 4 La at 4.57–5.15 Å
P ×4 at 0.9844 0.5964 0.8129; neighbours 3 P at 2.17–2.21 Å, 1 La at 3.13 Å
P ×4 at 0.4245 0.0344 0.6612; neighbours 2 P at 2.17–2.21 Å, 3 La at 3.08–3.48 Å
P ×4 at 0.0574 0.4184 0.6881; neighbours 3 P at 2.17–2.22 Å, 2 La at 3.01–3.80 Å
P ×4 at 0.3565 0.4547 0.1294; neighbours 2 P at 2.17–2.21 Å, 2 La at 3.01–3.11 Å
P ×2 at 0.9542 0.7500 0.1589; neighbours 2 P at 2.22 Å, 3 La at 2.98–3.49 Å
P ×2 at 0.9088 0.7500 0.6384; neighbours 2 P at 2.21 Å, 2 La at 3.03–3.07 Å
Volume 125.6 Å³ per formula unit, formation energy -3.94 eV per formula unit

### Ca2SiO5
Space group Pbca (No. 61), 64 atoms in the conventional cell
Cell: a = 7.004 Å, b = 12.241 Å, c = 10.931 Å
Ca ×8 at 0.0147 0.2806 0.7573; neighbours 7 O at 2.32–2.99 Å
Ca ×8 at 0.7464 0.5608 0.9886; neighbours 8 O at 2.32–2.71 Å
Si ×8 at 0.2214 0.8088 0.5162; neighbours 4 O at 1.60–1.70 Å
O ×8 at 0.9472 0.9395 0.8616; neighbours 1 O at 1.51 Å, 3 Ca at 2.35–2.66 Å
O ×8 at 0.0550 0.8938 0.5509; neighbours 1 Si at 1.61 Å, 3 Ca at 2.33–2.56 Å
O ×8 at 0.2449 0.7204 0.6254; neighbours 1 Si at 1.62 Å, 3 Ca at 2.32–2.34 Å
O ×8 at 0.4218 0.8875 0.5143; neighbours 1 O at 1.51 Å, 1 Si at 1.70 Å, 3 Ca at 2.38–2.99 Å
O ×8 at 0.2241 0.7512 0.3853; neighbours 1 Si at 1.60 Å, 3 Ca at 2.32–2.71 Å
Volume 117.1 Å³ per formula unit, formation energy -22.98 eV per formula unit

### PdSe6Br2
Space group P-1 (No. 2), 9 atoms in the conventional cell
Cell: a = 4.326 Å, b = 7.563 Å, c = 7.931 Å, α = 66.27 °, β = 87.31 °, γ = 80.34 °
Pd ×1 at 0.0000 0.0000 0.0000; neighbours 2 Se at 2.41 Å, 2 Br at 2.44 Å
Se ×2 at 0.0683 0.5144 0.7630; neighbours 2 Se at 2.33–2.38 Å
Se ×2 at 0.1577 0.7273 0.2873; neighbours 2 Se at 2.38 Å, 1 Pd at 2.41 Å
Se ×2 at 0.1763 0.2150 0.4872; neighbours 2 Se at 2.33–2.38 Å
Br ×2 at 0.4031 0.8317 0.8660; neighbours 1 Pd at 2.44 Å
Volume 234.1 Å³ per formula unit, formation energy -1.57 eV per formula unit